Relaxed crystal structures (calculated, ±0.05 eV per atom)

Nd3PO7
Space group C2/m (No. 12), 132 atoms in the conventional cell
Cell: a = 12.897 Å, b = 13.164 Å, c = 12.190 Å, β = 108.66 °
Nd ×8 at 0.3223 0.3457 0.7723; neighbours 7 O at 2.28–3.31 Å
Nd ×8 at 0.5046 0.1722 0.3120; neighbours 9 O at 2.27–3.33 Å
Nd ×8 at 0.3484 0.3278 0.4464; neighbours 7 O at 2.30–2.53 Å
Nd ×8 at 0.1817 0.1559 0.8889; neighbours 8 O at 2.29–3.33 Å
Nd ×4 at 0.5000 0.1890 0.0000; neighbours 8 O at 2.35–2.82 Å
P ×4 at 0.9957 0.0000 0.6802; neighbours 4 O at 1.53–1.55 Å
P ×4 at 0.6670 0.0000 0.2622; neighbours 4 O at 1.54–1.56 Å
P ×4 at 0.3366 0.0000 0.1144; neighbours 4 O at 1.53–1.55 Å
O ×8 at 0.3306 0.2733 0.9445; neighbours 4 Nd at 2.28–2.39 Å
O ×8 at 0.1626 0.2552 0.7227; neighbours 4 Nd at 2.27–2.36 Å
O ×8 at 0.3266 0.2518 0.6120; neighbours 4 Nd at 2.32–2.38 Å
O ×4 at 0.8858 0.0000 0.7070; neighbours 1 P at 1.55 Å, 2 Nd at 2.42 Å
O ×4 at 0.6947 0.0000 0.7730; neighbours 1 P at 1.55 Å, 4 Nd at 2.62–3.33 Å
O ×4 at 0.5728 0.0000 0.3165; neighbours 1 P at 1.56 Å, 2 Nd at 2.43 Å
O ×4 at 0.5000 0.2136 0.5000; neighbours 4 Nd at 2.38 Å
O ×4 at 0.7747 0.0000 0.3664; neighbours 1 P at 1.55 Å, 2 Nd at 2.53 Å
O ×8 at 0.9984 0.9035 0.6115; neighbours 1 P at 1.53 Å, 3 Nd at 2.51–3.19 Å
O ×4 at 0.2303 0.0000 0.0103; neighbours 1 P at 1.54 Å, 2 Nd at 2.49 Å
O ×4 at 0.0916 0.0000 0.7939; neighbours 1 P at 1.53 Å, 2 Nd at 2.46 Å
O ×8 at 0.4984 0.7146 0.8362; neighbours 4 Nd at 2.29–2.37 Å
O ×8 at 0.6582 0.9034 0.1891; neighbours 1 P at 1.54 Å, 4 Nd at 2.65–3.31 Å
O ×8 at 0.5978 0.9040 0.8893; neighbours 1 P at 1.53 Å, 3 Nd at 2.45–3.33 Å
Volume 163.4 Å³ per formula unit, formation energy -39.12 eV per formula unit

ErMn4Fe2Sn6
Space group Cmm2 (No. 35), 26 atoms in the conventional cell
Cell: a = 5.424 Å, b = 9.441 Å, c = 8.921 Å
Er ×2 at 0.5000 0.0000 0.9995; neighbours 8 Sn at 3.00–3.14 Å, 8 Mn at 3.49 Å, 4 Fe at 3.51 Å
Mn ×2 at 0.5000 0.5000 0.2477; neighbours 6 Sn at 2.72–2.82 Å, 4 Fe at 2.72 Å, 2 Er at 3.50 Å
Mn ×4 at 0.7500 0.2500 0.7525; neighbours 6 Sn at 2.71–2.84 Å, 4 Mn at 2.71 Å, 2 Er at 3.50 Å
Mn ×2 at 0.5000 0.5000 0.7532; neighbours 6 Sn at 2.72–2.83 Å, 4 Mn at 2.72 Å, 2 Er at 3.49 Å
Fe ×4 at 0.7500 0.2500 0.2478; neighbours 6 Sn at 2.70–2.83 Å, 2 Fe at 2.71 Å, 2 Mn at 2.72 Å, 2 Er at 3.51 Å
Sn ×4 at 0.5000 0.3316 0.0005; neighbours 2 Fe at 2.70 Å, 4 Mn at 2.71 Å, 3 Sn at 3.12–3.18 Å, 3 Er at 3.13 Å
Sn ×4 at 0.5000 0.3319 0.4992; neighbours 2 Fe at 2.73 Å, 4 Mn at 2.75–2.77 Å, 9 Sn at 3.12–3.47 Å
Sn ×2 at 0.0000 0.5000 0.3357; neighbours 2 Mn at 2.82 Å, 4 Fe at 2.83 Å, 7 Sn at 2.93–3.46 Å, 1 Er at 3.00 Å
Sn ×2 at 0.5000 0.0000 0.6636; neighbours 6 Mn at 2.83 Å, 7 Sn at 2.93–3.47 Å, 1 Er at 3.00 Å
Volume 228.4 Å³ per formula unit, formation energy -2.88 eV per formula unit

AgErSe2
Space group I4_1/amd (No. 141), 16 atoms in the conventional cell, origin choice 2
Cell: a = 5.618 Å, c = 11.973 Å
Er ×4 at 0.5000 0.7500 0.8750; neighbours 6 Se at 2.81 Å
Ag ×4 at 0.0000 0.2500 0.8750; neighbours 6 Se at 2.81–3.17 Å
Se ×8 at 0.5000 0.7500 0.1106; neighbours 3 Er at 2.81 Å, 3 Ag at 2.81–3.17 Å
Volume 94.5 Å³ per formula unit, formation energy -5.61 eV per formula unit

MgFe6O6F6
Space group P1 (No. 1), 19 atoms in the conventional cell
Cell: a = 5.028 Å, b = 5.627 Å, c = 7.614 Å, α = 83.78 °, β = 87.33 °, γ = 86.61 °
Mg ×1 at 0.5016 0.8316 0.1704; neighbours 3 F at 1.93–2.06 Å, 3 O at 2.01–2.12 Å
Fe ×1 at 0.5294 0.8444 0.6633; neighbours 3 O at 2.01–2.13 Å, 3 F at 2.13–2.20 Å
Fe ×1 at 0.3992 0.4548 0.9818; neighbours 3 O at 1.81–1.93 Å, 2 F at 2.03–2.11 Å
Fe ×1 at 0.5680 0.2426 0.3584; neighbours 3 O at 1.81–1.93 Å, 2 F at 1.98–2.21 Å
Fe ×1 at 0.9794 0.3175 0.6670; neighbours 3 O at 1.87–1.95 Å, 3 F at 2.01–2.20 Å
Fe ×1 at 0.9955 0.6921 0.3558; neighbours 3 O at 1.96–2.30 Å, 3 F at 2.07–2.19 Å
Fe ×1 at 0.0233 0.9760 0.9518; neighbours 3 O at 1.87–1.90 Å, 3 F at 2.00–2.34 Å
O ×1 at 0.8412 0.3879 0.4420; neighbours 3 Fe at 1.81–1.96 Å
O ×1 at 0.8317 0.0155 0.7456; neighbours 3 Fe at 1.87–2.01 Å
O ×1 at 0.6545 0.9027 0.3970; neighbours 3 Fe at 1.93–2.09 Å, 1 Mg at 2.01 Å
O ×1 at 0.3608 0.4993 0.2301; neighbours 3 Fe at 1.93–2.30 Å, 1 Mg at 2.04 Å
O ×1 at 0.3469 0.7925 0.9210; neighbours 3 Fe at 1.89–2.13 Å, 1 Mg at 2.12 Å
O ×1 at 0.1467 0.2889 0.8948; neighbours 3 Fe at 1.81–1.95 Å
F ×1 at 0.8443 0.7033 0.0894; neighbours 1 Mg at 1.93 Å, 2 Fe at 2.00–2.19 Å
F ×1 at 0.6459 0.1607 0.0832; neighbours 1 Mg at 2.06 Å, 3 Fe at 2.11–2.34 Å
F ×1 at 0.6714 0.4994 0.7766; neighbours 3 Fe at 2.01–2.13 Å
F ×1 at 0.3223 0.1740 0.5668; neighbours 3 Fe at 1.98–2.15 Å
F ×1 at 0.1570 0.9890 0.2143; neighbours 1 Mg at 1.93 Å, 2 Fe at 2.07–2.15 Å
F ×1 at 0.1948 0.6444 0.5908; neighbours 3 Fe at 2.08–2.20 Å
Volume 213.6 Å³ per formula unit, formation energy -40.78 eV per formula unit

* * *

Relaxed crystal structures (±4 kJ/mol per atom)

YbPO4
Space group I4_1/a (No. 88), 24 atoms in the conventional cell, origin choice 2
Cell: a = 4.757 Å, c = 10.987 Å
Yb ×4 at 0.5000 0.2500 0.8750; neighbours 8 O at 2.30–2.36 Å
P ×4 at 0.5000 0.2500 0.3750; neighbours 4 O at 1.54 Å
O ×16 at 0.1276 0.9932 0.8003; neighbours 1 P at 1.54 Å, 2 Yb at 2.30–2.36 Å
Volume 62.2 Å³ per formula unit, formation energy -1869 kJ/mol

UTeS
Space group Pnma (No. 62), 12 atoms in the conventional cell
Cell: a = 7.618 Å, b = 4.293 Å, c = 8.824 Å
U ×4 at 0.7095 0.2500 0.8760; neighbours 4 S at 2.76–2.91 Å, 5 Te at 3.19–3.25 Å
Te ×4 at 0.4735 0.2500 0.3398; neighbours 5 U at 3.19–3.25 Å
S ×4 at 0.6479 0.7500 0.0700; neighbours 4 U at 2.76–2.91 Å
Volume 72.1 Å³ per formula unit, formation energy -437 kJ/mol

AgPb14SbTe16
Space group I4/mmm (No. 139), 64 atoms in the conventional cell
Cell: a = 9.048 Å, c = 25.421 Å
Ag ×2 at 0.0000 0.0000 0.5000; neighbours 6 Te at 2.91–3.27 Å
Sb ×2 at 0.5000 0.5000 0.5000; neighbours 6 Te at 3.11–3.13 Å
Te ×8 at 0.5000 0.0000 0.1253; neighbours 6 Pb at 3.17–3.20 Å
Te ×8 at 0.2500 0.2500 0.2500; neighbours 6 Pb at 3.20 Å
Te ×8 at 0.7554 0.7554 0.0000; neighbours 1 Sb at 3.13 Å, 4 Pb at 3.16–3.20 Å, 1 Ag at 3.27 Å
Te ×4 at 0.5000 0.5000 0.1145; neighbours 1 Ag at 2.91 Å, 5 Pb at 3.20–3.33 Å
Te ×4 at 0.5000 0.5000 0.3778; neighbours 1 Sb at 3.11 Å, 5 Pb at 3.21–3.36 Å
Pb ×4 at 0.5000 0.0000 0.2500; neighbours 6 Te at 3.17–3.20 Å
Pb ×4 at 0.0000 0.5000 0.0000; neighbours 6 Te at 3.19 Å
Pb ×16 at 0.2506 0.2506 0.1242; neighbours 6 Te at 3.16–3.21 Å
Pb ×4 at 0.5000 0.5000 0.2455; neighbours 6 Te at 3.20–3.36 Å
Volume 1040.5 Å³ per formula unit, formation energy -943 kJ/mol